# Crystal structures of LiCoNiO4 (calculated, machine-learned potential, ±7 meV/atom)

1) Imma, 62.7 Å³ per formula unit, relative energy 0 meV/atom
   Li: 4 O at 1.88–1.93 Å
   Co: 6 O at 1.89 Å
   Ni: 6 O at 1.87 Å
   O: 1 Ni at 1.87 Å, 1 Li at 1.88 Å, 2 Co at 1.89 Å
   O: 2 Ni at 1.88 Å, 1 Co at 1.89 Å, 1 Li at 1.93 Å
2) Imma, 62.2 Å³ per formula unit, relative energy 105 meV/atom
   Li: 6 O at 2.05–2.09 Å
   Co: 6 O at 1.87 Å
   Ni: 6 O at 1.88 Å
   O: 1 Co at 1.87 Å, 2 Ni at 1.90 Å, 2 Li at 2.09 Å
   O: 1 Ni at 1.88 Å, 2 Co at 1.89 Å, 1 Li at 2.05 Å

# Crystal structures of MgCoNi4O8

a) P-1, 133.7 Å³ per formula unit, energy above the lowest 36 meV/atom; a = 5.625 Å, b = 5.683 Å, c = 5.772 Å, α = 118.9 °, β = 91.2 °, γ = 118.7 °
   Mg: 6 O at 2.07–2.18 Å
   Co: 6 O at 1.93–1.95 Å
   Ni: 6 O at 1.86–2.07 Å
   O: 2 to 4 Ni at 1.86–2.07 Å, 0 to 1 Co at 1.93–1.95 Å, 0 to 1 Mg at 2.07–2.18 Å

b) C2, 135.8 Å³ per formula unit, energy above the lowest 0 meV/atom; a = 9.985 Å, b = 5.710 Å, c = 5.017 Å, β = 108.3 °
   Mg: 6 O at 2.06 Å
   Co: 6 O at 1.87–1.89 Å
   Ni: 6 O at 1.87–2.06 Å
   O: 2 to 4 Ni at 1.87–2.06 Å, 0 to 1 Co at 1.87–1.89 Å, 0 to 1 Mg at 2.06 Å

c) P-1, 136.2 Å³ per formula unit, energy above the lowest 2 meV/atom; a = 5.712 Å, b = 5.758 Å, c = 5.781 Å, α = 89.7 °, β = 60.4 °, γ = 60.3 °
   Mg: 6 O at 2.06 Å
   Co: 6 O at 1.87–1.89 Å
   Ni: 6 O at 1.87–2.06 Å
   O: 0 to 1 Co at 1.87–1.89 Å, 2 to 4 Ni at 1.87–2.06 Å, 0 to 1 Mg at 2.06 Å

# Crystal structures of MgCo4NiO8 (±9 kJ/mol)

1) P-1, 135.3 Å³ per formula unit, relative energy 33.9 kJ/mol; a = 5.648 Å, b = 5.687 Å, c = 5.800 Å, α = 118.4 °, β = 91.1 °, γ = 119.2 °
   Mg: 6 O at 2.09–2.17 Å
   Co: 6 O at 1.90–2.08 Å
   Ni: 6 O at 1.87–1.90 Å
   O: 0 to 1 Ni at 1.87–1.90 Å, 2 to 4 Co at 1.90–2.08 Å, 0 to 1 Mg at 2.09–2.17 Å

2) C2/m, 131.5 Å³ per formula unit, relative energy 0.0 kJ/mol; a = 9.595 Å, b = 5.724 Å, c = 5.820 Å, β = 124.6 °
   Mg: 6 O at 2.07–2.09 Å
   Co: 6 O at 1.89–2.14 Å
   Ni: 6 O at 1.89–2.02 Å
   O: 0 to 1 Ni at 1.89–2.02 Å, 2 to 4 Co at 1.89–2.14 Å, 0 to 1 Mg at 2.07–2.09 Å